# Relaxed crystal structures (calculated, ±0.03 eV per atom)

### Cs3NaLi2B2O6
Space group P-1 (No. 2), 28 atoms in the conventional cell
Cell: a = 6.662 Å, b = 7.270 Å, c = 10.197 Å, α = 96.97 °, β = 101.20 °, γ = 103.97 °
Cs ×2 at 0.6468 0.2675 0.9243; neighbours 8 O at 2.93–3.98 Å
Cs ×2 at 0.8184 0.6984 0.5174; neighbours 11 O at 2.91–3.82 Å
Cs ×2 at 0.7847 0.7725 0.8703; neighbours 8 O at 2.91–3.97 Å
Na ×2 at 0.3282 0.8247 0.4177; neighbours 5 O at 2.33–2.43 Å
Li ×2 at 0.2001 0.0882 0.7638; neighbours 4 O at 1.90–2.02 Å
Li ×2 at 0.2260 0.5972 0.7592; neighbours 4 O at 1.94–1.97 Å
B ×2 at 0.3499 0.8679 0.6871; neighbours 3 O at 1.38–1.40 Å
B ×2 at 0.0304 0.3123 0.7801; neighbours 3 O at 1.38 Å
O ×2 at 0.2479 0.3690 0.8388; neighbours 1 B at 1.39 Å, 2 Li at 1.96–2.02 Å, 5 Cs at 2.93–3.97 Å
O ×2 at 0.3041 0.8745 0.8161; neighbours 1 B at 1.40 Å, 2 Li at 1.94 Å, 5 Cs at 2.94–3.82 Å
O ×2 at 0.0759 0.8812 0.2408; neighbours 1 B at 1.38 Å, 1 Li at 1.90 Å, 1 Na at 2.36 Å, 5 Cs at 2.91–3.79 Å
O ×2 at 0.3462 0.0249 0.6243; neighbours 1 B at 1.38 Å, 1 Li at 1.94 Å, 2 Na at 2.33–2.38 Å, 3 Cs at 2.91–3.61 Å
O ×2 at 0.3814 0.7008 0.6265; neighbours 1 B at 1.38 Å, 1 Li at 1.97 Å, 1 Na at 2.41 Å, 4 Cs at 2.95–3.69 Å
O ×2 at 0.9311 0.4477 0.7370; neighbours 1 B at 1.38 Å, 1 Li at 1.96 Å, 1 Na at 2.43 Å, 5 Cs at 3.04–3.98 Å
Volume 231.3 Å³ per formula unit, formation energy −32.35 eV per formula unit

### Cs2LiNdB2O6
Space group Pbcm (No. 57), 48 atoms in the conventional cell
Cell: a = 7.162 Å, b = 9.881 Å, c = 10.281 Å
Cs ×8 at 0.2234 0.4223 0.4471; neighbours 11 O at 2.88–3.83 Å
Li ×4 at 0.0517 0.1611 0.2500; neighbours 4 O at 1.87–2.01 Å
Nd ×4 at 0.6404 0.2727 0.2500; neighbours 8 O at 2.39–2.70 Å
B ×4 at 0.8073 0.2500 0.5000; neighbours 3 O at 1.37–1.39 Å
B ×4 at 0.6556 0.5684 0.2500; neighbours 3 O at 1.37 Å
O ×4 at 0.4794 0.5136 0.2500; neighbours 1 B at 1.37 Å, 2 Nd at 2.64–2.70 Å, 4 Cs at 2.88–3.83 Å
O ×4 at 0.6133 0.2500 0.5000; neighbours 1 B at 1.39 Å, 2 Nd at 2.59 Å, 4 Cs at 3.32–3.49 Å
O ×4 at 0.3195 0.2072 0.2500; neighbours 1 B at 1.38 Å, 1 Li at 1.97 Å, 1 Nd at 2.39 Å, 4 Cs at 3.02–3.44 Å
O ×4 at 0.8093 0.4848 0.2500; neighbours 1 B at 1.38 Å, 1 Li at 2.01 Å, 1 Nd at 2.42 Å, 4 Cs at 3.26–3.65 Å
O ×8 at 0.8976 0.2113 0.1116; neighbours 1 B at 1.37 Å, 1 Li at 1.87 Å, 1 Nd at 2.41 Å, 3 Cs at 3.04–3.19 Å
Volume 181.9 Å³ per formula unit, formation energy −33.65 eV per formula unit

### Cs2Li3B5O10
Space group C222_1 (No. 20), 80 atoms in the conventional cell
Cell: a = 7.202 Å, b = 11.597 Å, c = 12.702 Å
Cs ×4 at 0.2028 0.0000 0.0000; neighbours 10 O at 3.04–3.54 Å
Cs ×4 at 0.0000 0.7257 0.7500; neighbours 14 O at 3.13–3.99 Å
Li ×4 at 0.0000 0.1739 0.7500; neighbours 4 O at 1.83–2.11 Å
Li ×8 at 0.1305 0.1918 0.5442; neighbours 5 O at 1.86–2.30 Å
B ×4 at 0.0000 0.4027 0.7500; neighbours 4 O at 1.46–1.48 Å
B ×8 at 0.2218 0.9919 0.6640; neighbours 3 O at 1.32–1.42 Å
B ×8 at 0.1265 0.3266 0.9217; neighbours 3 O at 1.33–1.40 Å
O ×8 at 0.1165 0.0838 0.6519; neighbours 1 B at 1.32 Å, 2 Li at 1.83–1.86 Å, 2 Cs at 3.16–3.45 Å
O ×8 at 0.9951 0.3252 0.8422; neighbours 2 B at 1.38–1.48 Å, 2 Li at 2.11–2.30 Å, 3 Cs at 3.54–3.99 Å
O ×8 at 0.6641 0.9760 0.7496; neighbours 2 B at 1.38–1.46 Å, 3 Cs at 3.13–3.78 Å
O ×8 at 0.7773 0.0976 0.0879; neighbours 2 B at 1.40–1.42 Å, 1 Li at 2.11 Å, 2 Cs at 3.32–3.45 Å
O ×8 at 0.1145 0.2565 0.0038; neighbours 1 B at 1.33 Å, 2 Li at 2.00 Å, 2 Cs at 3.04–3.24 Å
Volume 265.2 Å³ per formula unit, formation energy −52.48 eV per formula unit

### Cs3Li4B7O14
Space group P3_121 (No. 152), 84 atoms in the conventional cell
Cell: a = 6.893 Å, c = 26.521 Å
Cs ×6 at 0.5295 0.9941 0.0579; neighbours 14 O at 2.93–4.04 Å
Cs ×3 at 0.0000 0.9208 0.1667; neighbours 10 O at 3.07–3.55 Å
Li ×6 at 0.6329 0.3935 0.1443; neighbours 5 O at 1.89–2.33 Å
Li ×6 at 0.6472 0.5314 0.0445; neighbours 4 O at 1.83–2.06 Å
B ×6 at 0.0247 0.4898 0.0854; neighbours 3 O at 1.32–1.42 Å
B ×6 at 0.3523 0.5057 0.1267; neighbours 3 O at 1.33–1.40 Å
B ×6 at 0.2160 0.3025 0.0433; neighbours 4 O at 1.45–1.49 Å
B ×3 at 0.9591 0.9591 0.0000; neighbours 3 O at 1.33–1.40 Å
O ×6 at 0.0649 0.0616 0.0451; neighbours 2 B at 1.40–1.45 Å, 3 Cs at 3.33–3.50 Å
O ×6 at 0.8371 0.4966 0.0899; neighbours 1 B at 1.32 Å, 2 Li at 1.88 Å, 3 Cs at 3.14–4.04 Å
O ×3 at 0.7661 0.7661 0.0000; neighbours 1 B at 1.33 Å, 2 Li at 1.83 Å, 2 Cs at 3.17 Å
O ×6 at 0.3642 0.3760 0.0884; neighbours 2 B at 1.38–1.49 Å, 2 Li at 2.05–2.33 Å, 3 Cs at 3.45–3.91 Å
O ×6 at 0.0810 0.4148 0.0426; neighbours 2 B at 1.38–1.48 Å, 3 Cs at 2.93–3.65 Å
O ×6 at 0.5026 0.0804 0.1687; neighbours 1 B at 1.33 Å, 2 Li at 1.99 Å, 3 Cs at 3.02–3.96 Å
O ×6 at 0.1848 0.5649 0.1250; neighbours 2 B at 1.40–1.42 Å, 1 Li at 2.14 Å, 2 Cs at 3.25–3.46 Å
O ×3 at 0.3661 0.3661 0.0000; neighbours 2 B at 1.46 Å, 2 Li at 2.06 Å, 2 Cs at 3.62 Å
Volume 363.8 Å³ per formula unit, formation energy −73.68 eV per formula unit

### Cs2Li5B7O14
Space group Ama2 (No. 40), 112 atoms in the conventional cell
Cell: a = 21.166 Å, b = 13.557 Å, c = 4.406 Å
Cs ×8 at 0.3486 0.7193 0.4536; neighbours 12 O at 3.02–4.03 Å
Li ×4 at 0.2500 0.8663 0.9504; neighbours 4 O at 1.90–1.94 Å
Li ×8 at 0.4394 0.9895 0.4248; neighbours 4 O at 1.91–2.05 Å
Li ×8 at 0.4930 0.5843 0.4246; neighbours 4 O at 1.90–1.94 Å
B ×8 at 0.3721 0.9542 0.9500; neighbours 3 O at 1.35–1.40 Å
B ×8 at 0.3089 0.9669 0.4501; neighbours 4 O at 1.45–1.49 Å
B ×8 at 0.4957 0.6995 0.9456; neighbours 3 O at 1.31–1.42 Å
B ×4 at 0.2500 0.6270 0.9499; neighbours 3 O at 1.34–1.39 Å
O ×4 at 0.2500 0.7257 0.9500; neighbours 1 B at 1.34 Å, 1 Li at 1.90 Å, 4 Cs at 3.02–3.05 Å
O ×8 at 0.3065 0.5752 0.9488; neighbours 2 B at 1.39–1.47 Å, 2 Cs at 3.06–3.09 Å
O ×8 at 0.5031 0.7831 0.7629; neighbours 2 B at 1.40–1.42 Å, 1 Li at 1.94 Å, 2 Cs at 3.25–3.65 Å
O ×4 at 0.2500 0.9228 0.3504; neighbours 2 B at 1.45 Å, 1 Li at 1.92 Å, 2 Cs at 3.49 Å
O ×8 at 0.4886 0.6088 0.8491; neighbours 1 B at 1.31 Å, 3 Li at 1.90–2.05 Å, 1 Cs at 3.75 Å
O ×8 at 0.4290 0.9869 0.8546; neighbours 1 B at 1.35 Å, 3 Li at 1.91–1.94 Å, 1 Cs at 3.61 Å
O ×8 at 0.3221 0.9313 0.7638; neighbours 2 B at 1.38–1.49 Å, 1 Li at 1.94 Å, 2 Cs at 3.23–4.03 Å
O ×8 at 0.3634 0.9366 0.2596; neighbours 2 B at 1.40–1.49 Å, 1 Li at 1.91 Å, 1 Cs at 3.08 Å
Volume 316.1 Å³ per formula unit, formation energy −74.26 eV per formula unit

### Cs2Li2B2P4O15
Space group P-1 (No. 2), 50 atoms in the conventional cell
Cell: a = 7.009 Å, b = 7.764 Å, c = 13.874 Å, α = 86.68 °, β = 76.47 °, γ = 66.24 °
Cs ×2 at 0.2806 0.8192 0.8628; neighbours 14 O at 3.01–4.01 Å
Cs ×2 at 0.8963 0.7600 0.6528; neighbours 15 O at 3.14–3.93 Å
Li ×2 at 0.7840 0.7765 0.9886; neighbours 4 O at 1.89–1.98 Å
Li ×2 at 0.2840 0.2558 0.7769; neighbours 4 O at 1.86–2.07 Å
B ×2 at 0.8613 0.2815 0.7172; neighbours 4 O at 1.45–1.47 Å
B ×2 at 0.5390 0.2445 0.4912; neighbours 4 O at 1.45–1.47 Å
P ×2 at 0.2632 0.1123 0.5953; neighbours 4 O at 1.48–1.56 Å
P ×2 at 0.5103 0.4774 0.6444; neighbours 4 O at 1.48–1.55 Å
P ×2 at 0.6495 0.1592 0.8732; neighbours 4 O at 1.49–1.62 Å
P ×2 at 0.8283 0.4228 0.8947; neighbours 4 O at 1.48–1.62 Å
O ×2 at 0.3165 0.2674 0.5319; neighbours 1 B at 1.47 Å, 1 P at 1.56 Å, 2 Cs at 3.31–3.93 Å
O ×2 at 0.3716 0.0543 0.6787; neighbours 1 P at 1.48 Å, 1 Li at 1.94 Å, 2 Cs at 3.15–3.40 Å
O ×2 at 0.3135 0.9537 0.5184; neighbours 1 B at 1.46 Å, 1 P at 1.55 Å, 2 Cs at 3.34–3.87 Å
O ×2 at 0.0168 0.1956 0.6261; neighbours 1 B at 1.45 Å, 1 P at 1.54 Å, 2 Cs at 3.78 Å
O ×2 at 0.6127 0.3359 0.5548; neighbours 1 B at 1.46 Å, 1 P at 1.54 Å, 1 Cs at 3.77 Å
O ×2 at 0.4402 0.6805 0.6073; neighbours 1 B at 1.45 Å, 1 P at 1.55 Å, 3 Cs at 3.51–3.69 Å
O ×2 at 0.3250 0.4622 0.7161; neighbours 1 P at 1.48 Å, 1 Li at 1.86 Å, 2 Cs at 3.25–3.40 Å
O ×2 at 0.4269 0.1733 0.8822; neighbours 1 P at 1.49 Å, 2 Li at 1.90–1.98 Å, 1 Cs at 3.34 Å
O ×2 at 0.7668 0.1484 0.7606; neighbours 1 B at 1.47 Å, 1 P at 1.58 Å, 2 Cs at 3.14–4.01 Å
O ×2 at 0.7857 0.0065 0.9277; neighbours 1 P at 1.49 Å, 1 Li at 1.93 Å, 2 Cs at 3.10–3.13 Å
O ×2 at 0.6286 0.3608 0.9103; neighbours 2 P at 1.62 Å, 2 Cs at 3.46–3.54 Å
O ×2 at 0.6971 0.4572 0.6924; neighbours 1 B at 1.47 Å, 1 P at 1.55 Å, 2 Cs at 3.15–3.60 Å
O ×2 at 0.9593 0.3277 0.9669; neighbours 1 P at 1.48 Å, 1 Li at 1.89 Å, 2 Cs at 3.01–3.84 Å
O ×2 at 0.9614 0.3307 0.7872; neighbours 1 B at 1.47 Å, 1 P at 1.59 Å, 1 Li at 2.07 Å, 2 Cs at 3.64–3.92 Å
O ×2 at 0.7403 0.6319 0.8925; neighbours 1 P at 1.49 Å, 1 Li at 1.94 Å, 2 Cs at 3.07–3.47 Å
Volume 335.6 Å³ per formula unit, formation energy −66.34 eV per formula unit

### Cs2Li3Sr2B3P6O24
Space group P2_13 (No. 198), 160 atoms in the conventional cell
Cell: a = 12.616 Å
Cs ×4 at 0.6503 0.3497 0.8497; neighbours 15 O at 3.23–3.76 Å
Cs ×4 at 0.6555 0.8445 0.1555; neighbours 18 O at 3.10–3.98 Å
Sr ×4 at 0.5916 0.5916 0.5916; neighbours 9 O at 2.47–3.36 Å
Sr ×4 at 0.4264 0.5736 0.0736; neighbours 9 O at 2.53–2.85 Å
Li ×12 at 0.6961 0.5613 0.0962; neighbours 4 O at 1.89–1.94 Å
B ×12 at 0.6465 0.1334 0.1219; neighbours 4 O at 1.44–1.48 Å
P ×12 at 0.9451 0.4173 0.8164; neighbours 4 O at 1.50–1.57 Å
P ×12 at 0.6196 0.3479 0.1360; neighbours 4 O at 1.51–1.57 Å
O ×12 at 0.6054 0.5967 0.2098; neighbours 1 P at 1.50 Å, 1 Li at 1.89 Å, 1 Sr at 2.85 Å, 2 Cs at 3.26–3.61 Å
O ×12 at 0.0670 0.3993 0.7978; neighbours 1 B at 1.48 Å, 1 P at 1.57 Å, 1 Sr at 2.85 Å, 1 Cs at 3.47 Å
O ×12 at 0.7127 0.4124 0.0982; neighbours 1 P at 1.51 Å, 1 Li at 1.89 Å, 1 Sr at 2.47 Å, 1 Cs at 3.33 Å
O ×12 at 0.9424 0.5338 0.8590; neighbours 1 B at 1.47 Å, 1 P at 1.57 Å, 1 Cs at 3.10 Å, 1 Sr at 3.36 Å
O ×12 at 0.9019 0.3450 0.9013; neighbours 1 P at 1.51 Å, 1 Li at 1.94 Å, 1 Sr at 2.53 Å, 2 Cs at 3.24–3.98 Å
O ×12 at 0.6246 0.2379 0.0787; neighbours 1 B at 1.45 Å, 1 P at 1.57 Å, 1 Cs at 3.23 Å
O ×12 at 0.6272 0.3201 0.2551; neighbours 1 B at 1.44 Å, 1 P at 1.55 Å, 1 Cs at 3.75 Å
O ×12 at 0.5135 0.3968 0.1106; neighbours 1 P at 1.51 Å, 1 Li at 1.92 Å, 1 Sr at 2.53 Å, 2 Cs at 3.70–3.76 Å
Volume 502.0 Å³ per formula unit, formation energy −112.81 eV per formula unit

### CsLi2BS3
Space group Pnma (No. 62), 28 atoms in the conventional cell
Cell: a = 9.860 Å, b = 7.902 Å, c = 8.029 Å
Cs ×4 at 0.0036 0.2500 0.4416; neighbours 10 S at 3.46–4.50 Å
Li ×8 at 0.3681 0.5398 0.4647; neighbours 4 S at 2.35–2.46 Å
B ×4 at 0.1680 0.7500 0.1544; neighbours 3 S at 1.81–1.84 Å
S ×8 at 0.7708 0.0464 0.7732; neighbours 1 B at 1.81 Å, 2 Li at 2.35–2.41 Å, 4 Cs at 3.66–3.87 Å
S ×4 at 0.0413 0.7500 0.9856; neighbours 1 B at 1.84 Å, 4 Li at 2.42–2.46 Å, 2 Cs at 3.46–4.50 Å
Volume 156.4 Å³ per formula unit, formation energy −8.93 eV per formula unit